# Relaxed crystal structures (computed, ±0.05 eV/atom)

ScZr
Space group P-6m2 (No. 187), 2 atoms in the conventional cell
Cell: a = 3.252 Å, c = 5.158 Å
Zr ×1 at 0.3333 0.6667 0.5000
Sc ×1 at 0.6667 0.3333 0.0000
Volume 47.3 Å³ per formula unit, formation energy 0.003 eV/atom

LaSe
Space group P-1 (No. 2), 8 atoms in the conventional cell
Cell: a = 4.183 Å, b = 4.183 Å, c = 30.819 Å, α = 90.44 °, β = 90.46 °, γ = 90.00 °
La ×2 at 0.5440 0.8018 0.2919
La ×2 at 0.0392 0.2973 0.2098
Se ×2 at 0.0451 0.3028 0.3086
Se ×2 at 0.5383 0.7964 0.1931
Volume 134.8 Å³ per formula unit, formation energy -1.861 eV/atom

Cs2AuNbF6
Space group Fm-3m (No. 225), 40 atoms in the conventional cell
Cell: a = 10.039 Å
Cs ×8 at 0.2500 0.7500 0.7500
Nb ×4 at 0.0000 0.5000 0.0000
Au ×4 at 0.5000 0.5000 0.0000
F ×24 at 0.1881 0.5000 0.0000
Volume 252.9 Å³ per formula unit, formation energy -2.500 eV/atom

ZnO
Space group P1 (No. 1), 80 atoms in the conventional cell
Cell: a = 8.755 Å, b = 10.344 Å, c = 10.988 Å, α = 82.71 °, β = 89.40 °, γ = 87.12 °
Zn: neighbours 3 to 5 O at 1.84–2.34 Å
O: neighbours 3 to 5 Zn at 1.84–2.34 Å
Volume 24.6 Å³ per formula unit, formation energy -1.594 eV/atom

NiV2H8O10
Space group C2/c (No. 15), 84 atoms in the conventional cell
Cell: a = 13.323 Å, b = 9.622 Å, c = 6.876 Å, β = 111.75 °
V ×8 at 0.1038 0.0303 0.1932
Ni ×4 at 0.7500 0.2500 0.5000
H ×8 at 0.7004 0.9182 0.4935
H ×8 at 0.6293 0.8217 0.3176
H ×8 at 0.6099 0.8373 0.6515
H ×8 at 0.6038 0.9335 0.8271
O ×8 at 0.0588 0.0492 0.4251
O ×8 at 0.3427 0.6810 0.3309
O ×8 at 0.7931 0.0744 0.6802
O ×8 at 0.6157 0.8371 0.7972
O ×8 at 0.6260 0.8910 0.4183
Volume 204.7 Å³ per formula unit, formation energy -1.537 eV/atom

Rb2KAuCl6
Space group Fm-3m (No. 225), 40 atoms in the conventional cell
Cell: a = 10.671 Å
K ×4 at 0.0000 0.5000 0.0000
Rb ×8 at 0.2500 0.2500 0.7500
Au ×4 at 0.5000 0.5000 0.0000
Cl ×24 at 0.7297 0.5000 0.0000
Volume 303.8 Å³ per formula unit, formation energy -1.371 eV/atom

Tb2Al5Ge2
Space group Cmce (No. 64), 36 atoms in the conventional cell
Cell: a = 5.724 Å, b = 15.335 Å, c = 7.909 Å
Tb ×8 at 0.5000 0.6150 0.4168
Al ×8 at 0.7500 0.9487 0.2500
Al ×4 at 0.0000 0.0000 0.0000
Al ×8 at 0.7500 0.7809 0.2500
Ge ×8 at 0.5000 0.6816 0.0462
Volume 173.5 Å³ per formula unit, formation energy -0.423 eV/atom

Li3V5O8
Space group R-3m (No. 166), 48 atoms in the conventional cell
Cell: a = 5.835 Å, c = 14.483 Å
Li ×9 at 0.5000 0.0000 0.5000
V ×3 at 0.3333 0.6667 0.6667
V ×9 at 0.8333 0.6667 0.6667
V ×3 at 0.0000 0.0000 0.5000
O ×6 at 0.6667 0.3333 0.5890
O ×18 at 0.1646 0.3293 0.5855
Volume 142.4 Å³ per formula unit, formation energy -2.431 eV/atom